Relaxed crystal structure (computed, machine-learned potential, ±0.7 kcal/mol per atom)

### SrEuDyNbO6
Space group F-43m (No. 216), 40 atoms in the conventional cell
Cell: a = 8.316 Å
Sr ×4 at 0.7500 0.7500 0.2500; neighbours 12 O at 2.94 Å
Eu ×4 at 0.7500 0.7500 0.7500; neighbours 12 O at 2.94 Å
Dy ×4 at 0.0000 0.0000 0.5000; neighbours 6 O at 2.19 Å
Nb ×4 at 0.0000 0.5000 0.5000; neighbours 6 O at 1.97 Å
O ×24 at 0.2368 0.5000 0.5000; neighbours 1 Nb at 1.97 Å, 1 Dy at 2.19 Å, 2 Sr at 2.94 Å, 2 Eu at 2.94 Å
Volume 143.8 Å³ per formula unit, formation energy -769 kcal/mol
Same arrangement of atoms: KCaFeBiO6, KPrVWO6, BaCaDySbO6, BaEuYVO6

* * *

Relaxed crystal structure (±3 kJ/mol per atom)

PrEuDySiO6
Space group F-43m (No. 216), 40 atoms in the conventional cell
Cell: a = 7.869 Å
Pr ×4; neighbours 12 O at 2.79 Å
Eu ×4; neighbours 12 O at 2.79 Å
Dy ×4; neighbours 6 O at 2.16 Å
Si ×4; neighbours 6 O at 1.78 Å
O ×24; neighbours 1 Si at 1.78 Å, 1 Dy at 2.16 Å, 2 Pr at 2.79 Å, 2 Eu at 2.79 Å
Volume 121.8 Å³ per formula unit, formation energy -3300 kJ/mol